## Relaxed crystal structures (computed, ±0.7 kcal/mol per atom)

Ca3HfSi2O9
Space group P2_1/c (No. 14), 60 atoms in the conventional cell
Cell: a = 7.346 Å, b = 10.116 Å, c = 10.397 Å, β = 91.28 °
Ca ×4 at 0.1358 0.9213 0.1121; neighbours 8 O at 2.32–3.04 Å
Ca ×4 at 0.6183 0.3306 0.0869; neighbours 7 O at 2.32–2.92 Å
Ca ×4 at 0.1276 0.3052 0.0995; neighbours 7 O at 2.33–2.69 Å
Hf ×4 at 0.6219 0.5618 0.6156; neighbours 6 O at 1.98–2.18 Å
Si ×4 at 0.9014 0.1365 0.3079; neighbours 4 O at 1.60–1.66 Å
Si ×4 at 0.3319 0.1234 0.3170; neighbours 4 O at 1.59–1.65 Å
O ×4 at 0.1596 0.3913 0.4835; neighbours 1 Hf at 1.98 Å, 3 Ca at 2.33–2.39 Å
O ×4 at 0.5924 0.1123 0.0109; neighbours 2 Hf at 2.08 Å, 2 Ca at 2.35–2.42 Å
O ×4 at 0.8797 0.1693 0.4573; neighbours 1 Si at 1.60 Å, 3 Ca at 2.33–2.65 Å
O ×4 at 0.8040 0.0010 0.2627; neighbours 1 Si at 1.61 Å, 1 Hf at 2.11 Å, 2 Ca at 2.49–3.04 Å
O ×4 at 0.6438 0.8870 0.5307; neighbours 1 Si at 1.59 Å, 3 Ca at 2.33–2.92 Å
O ×4 at 0.8562 0.2332 0.7233; neighbours 1 Si at 1.61 Å, 3 Ca at 2.32–2.43 Å
O ×4 at 0.6059 0.7655 0.2398; neighbours 1 Si at 1.62 Å, 1 Hf at 2.18 Å, 2 Ca at 2.55–2.58 Å
O ×4 at 0.1161 0.3934 0.7718; neighbours 2 Si at 1.65 Å, 2 Ca at 2.51–2.69 Å
O ×4 at 0.5857 0.0037 0.7550; neighbours 1 Si at 1.61 Å, 1 Hf at 2.14 Å, 2 Ca at 2.44–2.56 Å
Volume 193.1 Å³ per formula unit, formation energy -1222 kcal/mol

Ca2HfSnO6
Space group Fm-3m (No. 225), 40 atoms in the conventional cell
Cell: a = 8.066 Å
Ca ×8 at 0.7500 0.2500 0.2500; neighbours 12 O at 2.85 Å
Hf ×4 at 0.0000 0.0000 0.5000; neighbours 6 O at 2.03 Å
Sn ×4 at 0.0000 0.0000 0.0000; neighbours 6 O at 2.00 Å
O ×24 at 0.7518 0.0000 0.0000; neighbours 1 Sn at 2.00 Å, 1 Hf at 2.03 Å, 4 Ca at 2.85 Å
Volume 131.2 Å³ per formula unit, formation energy -697 kcal/mol
Same arrangement of atoms: Cs2AlAuI6, Cs2HgYBr6, K2YAuI6, Ba2GdSbO6

CaHfTiSnO6
Space group F-43m (No. 216), 40 atoms in the conventional cell
Cell: a = 7.955 Å
Ca ×4 at 0.2500 0.2500 0.7500; neighbours 12 O at 2.81 Å
Hf ×4 at 0.0000 0.5000 0.0000; neighbours 6 O at 2.04 Å
Ti ×4 at 0.0000 0.0000 0.0000; neighbours 6 O at 1.93 Å
Sn ×4 at 0.2500 0.2500 0.2500; neighbours 12 O at 2.81 Å
O ×24 at 0.2570 0.5000 0.0000; neighbours 1 Ti at 1.93 Å, 1 Hf at 2.04 Å, 2 Ca at 2.81 Å, 2 Sn at 2.81 Å
Volume 125.9 Å³ per formula unit, formation energy -687 kcal/mol
Same arrangement of atoms: KLaMnWO6, LiBaLaTeO6, CaZnEuSbO6, KLaSmFeO6

SrCa3Hf4O12
Space group Pm (No. 6), 20 atoms in the conventional cell
Cell: a = 5.601 Å, b = 8.004 Å, c = 5.744 Å, β = 90.10 °
Sr ×1 at 0.4906 0.0000 0.5383; neighbours 10 O at 2.45–3.26 Å
Ca ×1 at 0.0138 0.0000 0.0479; neighbours 8 O at 2.35–2.89 Å
Ca ×1 at 0.5106 0.5000 0.4483; neighbours 8 O at 2.35–2.78 Å
Ca ×1 at 0.9906 0.5000 0.9565; neighbours 8 O at 2.33–2.83 Å
Hf ×2 at 0.0007 0.2529 0.5006; neighbours 6 O at 2.06–2.09 Å
Hf ×2 at 0.4996 0.7479 0.9982; neighbours 6 O at 2.07–2.10 Å
O ×1 at 0.5996 0.0000 0.9811; neighbours 2 Hf at 2.10 Å, 1 Ca at 2.35 Å, 2 Sr at 2.61–3.26 Å
O ×1 at 0.9217 0.0000 0.4616; neighbours 2 Hf at 2.08 Å, 1 Ca at 2.43 Å, 2 Sr at 2.46–3.22 Å
O ×1 at 0.4003 0.5000 0.0315; neighbours 2 Hf at 2.07 Å, 2 Ca at 2.33–2.47 Å
O ×1 at 0.1029 0.5000 0.5432; neighbours 2 Hf at 2.07 Å, 2 Ca at 2.35–2.46 Å
O ×2 at 0.1979 0.1982 0.7997; neighbours 2 Hf at 2.08 Å, 2 Ca at 2.37–2.83 Å, 1 Sr at 2.73 Å
O ×2 at 0.2931 0.7913 0.2910; neighbours 2 Hf at 2.06 Å, 1 Sr at 2.45 Å, 2 Ca at 2.68–2.78 Å
O ×2 at 0.7951 0.6940 0.2059; neighbours 2 Hf at 2.08 Å, 3 Ca at 2.38–2.89 Å
O ×2 at 0.6985 0.3021 0.7004; neighbours 2 Hf at 2.08 Å, 2 Ca at 2.39–2.71 Å, 1 Sr at 2.84 Å
Volume 257.5 Å³ per formula unit, formation energy -1716 kcal/mol

Sr3CaHf4O12
Space group Pm (No. 6), 20 atoms in the conventional cell
Cell: a = 5.701 Å, b = 8.102 Å, c = 5.769 Å, β = 90.17 °
Sr ×1 at 0.0046 0.0000 0.9698; neighbours 10 O at 2.50–3.26 Å
Sr ×1 at 0.5067 0.5000 0.5281; neighbours 10 O at 2.49–3.22 Å
Sr ×1 at 0.9912 0.5000 0.0348; neighbours 10 O at 2.50–3.24 Å
Ca ×1 at 0.4924 0.0000 0.4581; neighbours 8 O at 2.38–2.86 Å
Hf ×2 at 0.9994 0.7524 0.5008; neighbours 6 O at 2.07–2.09 Å
Hf ×2 at 0.5003 0.2482 0.9983; neighbours 6 O at 2.07–2.09 Å
O ×1 at 0.5726 0.0000 0.0395; neighbours 2 Hf at 2.07 Å, 1 Ca at 2.46 Å, 2 Sr at 2.50–3.26 Å
O ×1 at 0.9065 0.0000 0.5134; neighbours 2 Hf at 2.08 Å, 1 Ca at 2.38 Å, 2 Sr at 2.69–3.19 Å
O ×1 at 0.4261 0.5000 0.9747; neighbours 2 Hf at 2.09 Å, 4 Sr at 2.50–3.24 Å
O ×1 at 0.0710 0.5000 0.4920; neighbours 2 Hf at 2.09 Å, 4 Sr at 2.49–3.22 Å
O ×2 at 0.2133 0.7872 0.2137; neighbours 2 Hf at 2.08 Å, 2 Sr at 2.52–2.84 Å, 1 Ca at 2.73 Å
O ×2 at 0.2952 0.1993 0.7055; neighbours 2 Hf at 2.09 Å, 1 Ca at 2.43 Å, 2 Sr at 2.77–2.91 Å
O ×2 at 0.7921 0.2844 0.7911; neighbours 2 Hf at 2.07 Å, 3 Sr at 2.51–2.83 Å
O ×2 at 0.7143 0.7088 0.2853; neighbours 2 Hf at 2.07 Å, 2 Sr at 2.50–2.73 Å, 1 Ca at 2.86 Å
Volume 266.5 Å³ per formula unit, formation energy -1718 kcal/mol

SrCaHfWO6
Space group F-43m (No. 216), 40 atoms in the conventional cell
Cell: a = 8.047 Å
Sr ×4 at 0.5000 0.5000 0.5000; neighbours 12 O at 2.85 Å
Ca ×4 at 0.0000 0.0000 0.0000; neighbours 12 O at 2.85 Å
Hf ×4 at 0.2500 0.7500 0.2500; neighbours 6 O at 2.04 Å
W ×4 at 0.7500 0.2500 0.7500; neighbours 6 O at 1.98 Å
O ×24 at 0.5039 0.2500 0.7500; neighbours 1 W at 1.98 Å, 1 Hf at 2.04 Å, 2 Ca at 2.85 Å, 2 Sr at 2.85 Å
Volume 130.3 Å³ per formula unit, formation energy -697 kcal/mol
Same arrangement of atoms: BaSrDyNbO6, NaBaMnBiO6, BaEuYCrO6, SrNiLaTaO6